## CuAlSe2 polymorphs (calculated, from a machine-learned potential, ±7 meV/atom)

a) Fm-3m, 68.3 Å³ per formula unit, energy above the lowest 897 meV/atom
   Al: 8 Se at 2.81 Å
   Cu: 8 Se at 2.81 Å
   Se: 4 Al at 2.81 Å, 4 Cu at 2.81 Å
b) I-42d, 85.6 Å³ per formula unit, energy above the lowest 0 meV/atom
   Al: 4 Se at 2.38 Å
   Cu: 4 Se at 2.43 Å
   Se: 2 Al at 2.38 Å, 2 Cu at 2.43 Å

* * *

## CuAlW2O8 polymorphs (±1.9 kcal/mol)

A) P2/c, 123.9 Å³ per formula unit, relative energy 0.0 kcal/mol
   Al: 6 O at 1.88–1.97 Å
   Cu: 6 O at 2.01–2.17 Å
   W: 6 O at 1.79–2.16 Å
   O: 1 W at 1.79 Å, 1 Al at 1.97 Å, 1 Cu at 2.17 Å
   O: 2 W at 1.83–2.16 Å, 1 Cu at 2.01 Å
   O: 1 W at 1.81 Å, 1 Al at 1.88 Å, 1 Cu at 2.17 Å
   O: 1 Al at 1.92 Å, 2 W at 2.01–2.08 Å
B) P-1, 128.9 Å³ per formula unit, relative energy 13.9 kcal/mol
   Al: 6 O at 1.88–1.99 Å
   Cu: 2 O at 1.80 Å
   W: 6 O at 1.78–2.14 Å
   O: 1 W at 1.78 Å, 1 Al at 1.88 Å
   O: 1 W at 1.79 Å, 1 Al at 1.96 Å
   O: 1 Cu at 1.80 Å, 2 W at 1.84–2.14 Å
   O: 1 Al at 1.99 Å, 2 W at 2.00–2.13 Å

* * *

## CuAs polymorphs (±0.3 kcal/mol)

A) C2/m, 32.6 Å³ per formula unit, relative energy 1.8 kcal/mol; a = 12.193 Å, b = 3.519 Å, c = 9.069 Å, β = 123.1 °
   Cu (0.500, 0.500, 0.500): 6 As at 2.45–3.01 Å, 4 Cu at 2.70–2.94 Å
   Cu (0.212, 0.500, 0.287): 5 As at 2.38–2.57 Å, 3 Cu at 2.64–2.94 Å
   Cu (0.969, 0.000, 0.773): 5 As at 2.40–2.65 Å, 3 Cu at 2.64–2.70 Å
   As (0.000, 0.500, 0.000): 6 Cu at 2.47–2.57 Å
   As (0.301, 0.500, 0.110): 3 Cu at 2.38–3.01 Å, 2 As at 2.43 Å
   As (0.135, 0.500, 0.487): 7 Cu at 2.45–2.65 Å

B) P6_3/mmc, 31.4 Å³ per formula unit, relative energy 0.0 kcal/mol; a = 3.824 Å, c = 4.957 Å
   Cu (0.000, 0.000, 0.500): 2 Cu at 2.48 Å, 6 As at 2.53 Å
   As (0.667, 0.333, 0.750): 6 Cu at 2.53 Å

* * *

## CuAsSe polymorphs (±1.9 kJ/mol)

A) Pnma, 63.5 Å³ per formula unit, relative energy 0.2 kJ/mol; a = 11.715 Å, b = 3.875 Å, c = 5.594 Å
   Cu: 1 As at 2.37 Å, 3 Se at 2.39 Å
   As: 1 Cu at 2.37 Å, 1 Se at 2.38 Å, 2 As at 2.52 Å
   Se: 1 As at 2.38 Å, 3 Cu at 2.39 Å

B) Pbcn, 63.4 Å³ per formula unit, relative energy 0.0 kJ/mol; a = 11.748 Å, b = 6.769 Å, c = 19.129 Å
   Cu: 1 As at 2.35–2.38 Å, 3 Se at 2.39–2.41 Å
   As: 1 Cu at 2.35–2.38 Å, 1 Se at 2.38 Å, 2 As at 2.49–2.53 Å
   Se: 1 As at 2.38 Å, 3 Cu at 2.39–2.41 Å